## Reactions of solids, 0 K (computed, from a machine-learned potential)

Ag2S + BeI2 = 2 AgI + BeS   -142 ± 13 kJ/mol
3 NaI + GaN = Na3N + GaI3   856 ± 30 kJ/mol
CaI2 + SrBr2 = CaBr2 + SrI2   8 ± 4 kJ/mol
3 BaBr2 + 2 AlI3 = 3 BaI2 + 2 AlBr3   23 ± 12 kJ/mol
3 SrS + 2 AlF3 = 3 SrF2 + Al2S3   135 ± 30 kJ/mol
3 MgI2 + 2 LuCl3 = 3 MgCl2 + 2 LuI3   -37 ± 12 kJ/mol
MgS + CdO = MgO + CdS   -165 ± 9 kJ/mol
3 ZnTe + Ga2S3 = 3 ZnS + Ga2Te3   -33 ± 30 kJ/mol
2 KF + ZnBr2 = 2 KBr + ZnF2   -90 ± 5 kJ/mol
2 BeSe + ZrCl4 = 2 BeCl2 + ZrSe2   -47 ± 30 kJ/mol

---

Ag2S + BeO ⟶ Ag2O + BeS   3.61 ± 0.11 eV
2 K2O + HfTe2 ⟶ 2 K2Te + HfO2   −8.52 ± 0.3 eV
3 Li2O + 2 NdBr3 ⟶ 6 LiBr + Nd2O3   −4.03 ± 0.3 eV
3 Na2S + Ga2Te3 ⟶ 3 Na2Te + Ga2S3   −0.73 ± 0.4 eV

---

## Mixtures of solids and their lowest-energy products at 0 K

3 Ag2S + 2 Cr → 6 Ag + Cr2S3   -353 ± 40 kJ/mol
TmI3 + Pb: no products of lower energy found
NiI2 + 2 Na → Ni + 2 NaI   -482 ± 10 kJ/mol
PdSe2 + Gd2Se3: no products of lower energy found
Lu2S3 + 3 Sr → 2 Lu + 3 SrS   -311 ± 30 kJ/mol
2 Tl2S + 4 Eu2S3 → Eu3S4 + EuS2 + 4 TlEuS2   -81 ± 60 kJ/mol
LaBr3 + ZnBr2: no products of lower energy found
CoO + Tl: no products of lower energy found